## Crystal structures (calculated, ±3 kJ/mol per atom)

Ga2S3
Space group P1 (No. 1), 10 atoms in the conventional cell
Cell: a = 3.590 Å, b = 3.591 Å, c = 17.885 Å, α = 84.32 °, β = 84.28 °, γ = 60.03 °
Ga ×1 at 0.7443 0.8307 0.7246; neighbours 6 S at 2.37–2.56 Å
Ga ×1 at 0.1492 0.2285 0.5158; neighbours 4 S at 2.21–2.31 Å
Ga ×1 at 0.9232 0.9877 0.2232; neighbours 6 S at 2.37–2.56 Å
Ga ×1 at 0.6570 0.7272 0.0144; neighbours 4 S at 2.21–2.31 Å
S ×1 at 0.0092 0.0792 0.9574; neighbours 3 Ga at 2.31 Å
S ×1 at 0.1065 0.1906 0.6402; neighbours 4 Ga at 2.21–2.56 Å
S ×1 at 0.2347 0.3004 0.2876; neighbours 3 Ga at 2.37 Å
S ×1 at 0.3897 0.4759 0.7891; neighbours 3 Ga at 2.37 Å
S ×1 at 0.8349 0.9137 0.4589; neighbours 3 Ga at 2.31 Å
S ×1 at 0.6178 0.6828 0.1388; neighbours 4 Ga at 2.21–2.56 Å
Volume 99.2 Å³ per formula unit, formation energy −387 kJ/mol

C
Space group P1 (No. 1), 100 atoms in the conventional cell
Cell: a = 9.857 Å, b = 9.913 Å, c = 10.955 Å, α = 85.66 °, β = 88.29 °, γ = 88.42 °
C: neighbours 2 to 4 C at 1.21–1.64 Å
Volume 10.7 Å³ per formula unit, formation energy 89 kJ/mol

CdYbO3
Space group Amm2 (No. 38), 10 atoms in the conventional cell
Cell: a = 3.484 Å, b = 4.201 Å, c = 10.962 Å
Yb ×2 at 0.0000 0.0000 0.3431; neighbours 6 O at 2.15–2.32 Å
Cd ×2 at 0.5000 0.5000 0.5373; neighbours 5 O at 2.09–2.23 Å
O ×2 at 0.0000 0.5000 0.4101; neighbours 2 Yb at 2.23 Å, 2 Cd at 2.23 Å
O ×2 at 0.5000 0.0000 0.4829; neighbours 2 Cd at 2.18 Å, 2 Yb at 2.32 Å
O ×2 at 0.5000 0.5000 0.7278; neighbours 1 Cd at 2.09 Å, 2 Yb at 2.15 Å
Volume 80.2 Å³ per formula unit, formation energy −969 kJ/mol

Y4Al2O9
Space group P2_1/c (No. 14), 60 atoms in the conventional cell
Cell: a = 7.344 Å, b = 10.431 Å, c = 11.103 Å, β = 108.50 °
Y ×4 at 0.3376 0.6207 0.4159; neighbours 7 O at 2.24–2.90 Å
Y ×4 at 0.8398 0.6279 0.4385; neighbours 7 O at 2.26–2.57 Å
Y ×4 at 0.5233 0.5961 0.8059; neighbours 6 O at 2.20–2.35 Å
Y ×4 at 0.0241 0.6107 0.7851; neighbours 7 O at 2.23–2.49 Å
Al ×4 at 0.1541 0.6771 0.1140; neighbours 4 O at 1.74 Å
Al ×4 at 0.7170 0.6792 0.1273; neighbours 4 O at 1.72–1.76 Å
O ×4 at 0.0641 0.5071 0.3918; neighbours 4 Y at 2.23–2.28 Å
O ×4 at 0.5776 0.4938 0.3932; neighbours 4 Y at 2.28–2.34 Å
O ×4 at 0.1962 0.5175 0.1604; neighbours 1 Al at 1.74 Å, 3 Y at 2.30–2.90 Å
O ×4 at 0.1364 0.7318 0.9622; neighbours 1 Al at 1.75 Å, 3 Y at 2.26–2.57 Å
O ×4 at 0.7108 0.5163 0.1527; neighbours 1 Al at 1.72 Å, 2 Y at 2.25–2.27 Å
O ×4 at 0.9336 0.7387 0.1164; neighbours 2 Al at 1.75 Å, 2 Y at 2.33–2.37 Å
O ×4 at 0.5751 0.7352 0.9802; neighbours 1 Al at 1.74 Å, 3 Y at 2.24–2.57 Å
O ×4 at 0.2886 0.7627 0.2479; neighbours 1 Al at 1.75 Å, 3 Y at 2.20–2.49 Å
O ×4 at 0.7314 0.7610 0.2684; neighbours 1 Al at 1.76 Å, 3 Y at 2.27–2.49 Å
Volume 201.6 Å³ per formula unit, formation energy −5546 kJ/mol

LaAl12O19
Space group Cmc2_1 (No. 36), 128 atoms in the conventional cell
Cell: a = 5.591 Å, b = 9.599 Å, c = 21.959 Å
La ×4 at 0.0000 0.8386 0.7490; neighbours 12 O at 2.67–2.86 Å
Al ×8 at 0.2494 0.9171 0.6085; neighbours 6 O at 1.83–2.00 Å
Al ×8 at 0.2471 0.9166 0.8924; neighbours 6 O at 1.82–1.97 Å
Al ×4 at 0.0000 0.8324 0.1905; neighbours 6 O at 1.87–1.98 Å
Al ×4 at 0.0000 0.8342 0.0271; neighbours 4 O at 1.80–1.82 Å
Al ×4 at 0.0000 0.8321 0.3100; neighbours 6 O at 1.87–1.96 Å
Al ×4 at 0.0000 0.8336 0.4733; neighbours 4 O at 1.82 Å
Al ×4 at 0.0000 0.5037 0.7605; neighbours 4 O at 1.76–1.96 Å
Al ×4 at 0.5000 0.0002 0.0002; neighbours 6 O at 1.88–1.89 Å
Al ×4 at 0.0000 0.6681 0.6089; neighbours 6 O at 1.82–2.00 Å
Al ×4 at 0.0000 0.6699 0.8919; neighbours 6 O at 1.82–1.98 Å
O ×8 at 0.2676 0.9221 0.0517; neighbours 4 Al at 1.80–2.00 Å
O ×8 at 0.2690 0.9221 0.4471; neighbours 4 Al at 1.82–1.98 Å
O ×8 at 0.2438 0.7526 0.6502; neighbours 3 Al at 1.83–1.87 Å, 1 La at 2.69 Å
O ×8 at 0.2436 0.7531 0.8505; neighbours 3 Al at 1.82–1.87 Å, 1 La at 2.74 Å
O ×8 at 0.2235 0.9117 0.2510; neighbours 3 Al at 1.76–1.98 Å, 2 La at 2.70–2.86 Å
O ×4 at 0.0000 0.6543 0.4469; neighbours 4 Al at 1.82–1.97 Å
O ×4 at 0.0000 0.5008 0.8495; neighbours 4 Al at 1.87–1.96 Å
O ×4 at 0.0000 0.8334 0.5560; neighbours 4 Al at 1.82–1.98 Å
O ×4 at 0.0000 0.4996 0.1475; neighbours 3 Al at 1.82 Å
O ×4 at 0.0000 0.8339 0.9443; neighbours 4 Al at 1.82–1.96 Å
O ×4 at 0.0000 0.9974 0.6492; neighbours 3 Al at 1.83–1.87 Å, 1 La at 2.67 Å
O ×4 at 0.0000 0.9971 0.8511; neighbours 3 Al at 1.82–1.87 Å, 1 La at 2.71 Å
O ×4 at 0.0000 0.6796 0.2511; neighbours 3 Al at 1.77–1.98 Å, 2 La at 2.80 Å
O ×4 at 0.0000 0.6558 0.0519; neighbours 4 Al at 1.80–2.00 Å
Volume 294.6 Å³ per formula unit, formation energy −10562 kJ/mol

Ba7Ru4Br2O15
Space group R-3m (No. 166), 84 atoms in the conventional cell
Cell: a = 5.777 Å, c = 52.425 Å
Ba ×6 at 0.6667 0.3333 0.4149; neighbours 9 O at 2.66–2.92 Å, 1 Br at 3.28 Å
Ba ×6 at 0.6667 0.3333 0.5417; neighbours 3 O at 2.53 Å, 4 Br at 3.37–3.48 Å
Ba ×6 at 0.3333 0.6667 0.3794; neighbours 12 O at 2.86–2.93 Å
Ba ×3 at 0.6667 0.3333 0.3333; neighbours 12 O at 2.89–2.95 Å
Ru ×6 at 0.0000 0.0000 0.4047; neighbours 6 O at 1.87–2.08 Å, 1 Ru at 2.69 Å
Ru ×6 at 0.0000 0.0000 0.6467; neighbours 6 O at 1.97–1.99 Å, 1 Ru at 2.69 Å
Br ×6 at 0.3333 0.6667 0.5226; neighbours 5 Ba at 3.28–3.48 Å
O ×18 at 0.1524 0.8476 0.6222; neighbours 2 Ru at 1.99–2.08 Å, 4 Ba at 2.66–2.95 Å
O ×18 at 0.8387 0.1613 0.5772; neighbours 1 Ru at 1.87 Å, 4 Ba at 2.53–2.92 Å
O ×9 at 0.8333 0.1667 0.6667; neighbours 2 Ru at 1.97 Å, 4 Ba at 2.89–2.93 Å
Volume 505.1 Å³ per formula unit, formation energy −5940 kJ/mol